Crystal structures (calculated, from a machine-learned potential, ±0.05 eV per atom)

### MgZn2
Space group P6_3/mmc (No. 194), 12 atoms in the conventional cell
Cell: a = 5.181 Å, c = 8.520 Å
Mg ×4 at 0.3333 0.6667 0.0631
Zn ×2 at 0.0000 0.0000 0.0000
Zn ×6 at 0.1695 0.3391 0.7500
Volume 49.5 Å³ per formula unit, formation energy -0.35 eV per formula unit

### MgZn5
Space group Cm (No. 8), 12 atoms in the conventional cell
Cell: a = 10.376 Å, b = 2.843 Å, c = 6.627 Å, β = 106.19 °
Mg ×2 at 0.3852 0.0000 0.2731
Zn ×2 at 0.0027 0.0000 0.9969
Zn ×2 at 0.1628 0.5000 0.3373
Zn ×2 at 0.0599 0.0000 0.6194
Zn ×2 at 0.3355 0.0000 0.6680
Zn ×2 at 0.2209 0.5000 0.9385
Volume 93.9 Å³ per formula unit, formation energy 0.05 eV per formula unit

---

Crystal structures (±5 kJ/mol per atom)

### Mg5Zn
Space group P-62m (No. 189), 6 atoms in the conventional cell
Cell: a = 5.388 Å, c = 5.003 Å
Mg ×3; neighbours 10 Mg at 3.01–3.16 Å, 2 Zn at 3.05 Å
Mg ×2; neighbours 9 Mg at 3.10 Å, 3 Zn at 3.11 Å
Zn ×1; neighbours 12 Mg at 3.05–3.11 Å
Volume 125.8 Å³ per formula unit, formation energy 4 kJ/mol

### MgZn2
Space group Amm2 (No. 38), 12 atoms in the conventional cell
Cell: a = 4.465 Å, b = 3.028 Å, c = 15.060 Å
Mg ×2; neighbours 8 Zn at 2.80–2.88 Å, 4 Mg at 3.03–3.09 Å
Mg ×2; neighbours 8 Zn at 2.81–2.84 Å, 4 Mg at 3.03–3.09 Å
Zn ×2; neighbours 10 Zn at 2.80–3.04 Å, 2 Mg at 2.80 Å
Zn ×2; neighbours 8 Zn at 2.75–3.03 Å, 4 Mg at 2.81 Å
Zn ×2; neighbours 6 Mg at 2.84–2.86 Å, 6 Zn at 2.95–3.04 Å
Zn ×2; neighbours 8 Zn at 2.75–3.03 Å, 4 Mg at 2.83–2.88 Å
Volume 50.9 Å³ per formula unit, formation energy 3 kJ/mol

### MgZn2
Space group Cm (No. 8), 12 atoms in the conventional cell
Cell: a = 10.330 Å, b = 3.013 Å, c = 6.689 Å, β = 101.74 °
Mg ×2; neighbours 8 Zn at 2.80–2.88 Å, 4 Mg at 3.01–3.10 Å
Mg ×2; neighbours 8 Zn at 2.78–2.90 Å, 4 Mg at 3.01–3.10 Å
Zn ×2; neighbours 3 Mg at 2.78–2.86 Å, 9 Zn at 2.79–3.01 Å
Zn ×2; neighbours 5 Zn at 2.72–3.01 Å, 5 Mg at 2.80–2.84 Å
Zn ×2; neighbours 6 Zn at 2.76–3.01 Å, 4 Mg at 2.80–2.88 Å
Zn ×2; neighbours 8 Zn at 2.72–3.01 Å, 4 Mg at 2.83–2.90 Å
Volume 51.0 Å³ per formula unit, formation energy 3 kJ/mol

### MgZn2
Space group C2/c (No. 15), 12 atoms in the conventional cell
Cell: a = 8.482 Å, b = 4.804 Å, c = 5.806 Å, β = 122.11 °
Mg ×4; neighbours 10 Zn at 2.79–2.94 Å, 2 Mg at 3.01 Å
Zn ×8; neighbours 6 Zn at 2.76–3.00 Å, 5 Mg at 2.79–2.94 Å
Volume 50.1 Å³ per formula unit, formation energy -7 kJ/mol

### MgZn
Space group C2/m (No. 12), 12 atoms in the conventional cell
Cell: a = 10.707 Å, b = 3.138 Å, c = 7.076 Å, β = 111.57 °
Mg ×4; neighbours 5 Zn at 2.78–3.02 Å, 7 Mg at 3.09–3.21 Å
Mg ×2; neighbours 4 Zn at 2.92 Å, 8 Mg at 3.14–3.21 Å
Zn ×4; neighbours 4 Zn at 2.70–2.79 Å, 5 Mg at 2.89–3.02 Å
Zn ×2; neighbours 4 Zn at 2.70 Å, 4 Mg at 2.78 Å
Volume 36.8 Å³ per formula unit, formation energy 3 kJ/mol

### MgZn3
Space group I4/mmm (No. 139), 8 atoms in the conventional cell
Cell: a = 4.042 Å, c = 7.941 Å
Mg ×2; neighbours 12 Zn at 2.83–2.86 Å
Zn ×2; neighbours 8 Zn at 2.83 Å, 4 Mg at 2.86 Å
Zn ×4; neighbours 8 Zn at 2.83–2.86 Å, 4 Mg at 2.83 Å
Volume 64.9 Å³ per formula unit, formation energy -2 kJ/mol